## Crystal structures (calculated, machine-learned potential, ±0.05 eV/atom)

### ZnCuAsO5
Space group Pnnm (No. 58), 32 atoms in the conventional cell
Cell: a = 8.613 Å, b = 8.659 Å, c = 5.736 Å
Zn ×4 at 0.1150 0.6416 0.5000; neighbours 5 O at 1.93–2.21 Å
Cu ×4 at 0.5000 0.5000 0.7529; neighbours 4 O at 1.81–1.91 Å
As ×4 at 0.7469 0.7283 0.5000; neighbours 4 O at 1.65–1.74 Å
O ×4 at 0.8914 0.5987 0.5000; neighbours 1 As at 1.68 Å, 2 Zn at 1.96–2.08 Å
O ×4 at 0.5763 0.6215 0.5000; neighbours 1 As at 1.74 Å, 2 Cu at 1.91 Å
O ×8 at 0.7532 0.8364 0.7377; neighbours 1 As at 1.65 Å, 1 Zn at 1.93 Å
O ×4 at 0.0728 0.8929 0.5000; neighbours 2 Cu at 1.81 Å, 1 Zn at 2.21 Å
Volume 106.9 Å³ per formula unit, formation energy -1.289 eV/atom

### SrCoCePrO6
Space group F-43m (No. 216), 40 atoms in the conventional cell
Cell: a = 8.038 Å
Sr ×4 at 0.0000 0.5000 0.0000; neighbours 12 O at 2.85 Å
Ce ×4 at 0.7500 0.7500 0.2500; neighbours 6 O at 2.15 Å
Pr ×4 at 0.5000 0.5000 0.0000; neighbours 12 O at 2.85 Å
Co ×4 at 0.2500 0.2500 0.7500; neighbours 6 O at 1.87 Å
O ×24 at 0.0172 0.2500 0.7500; neighbours 1 Co at 1.87 Å, 1 Ce at 2.15 Å, 2 Sr at 2.85 Å, 2 Pr at 2.85 Å
Volume 129.9 Å³ per formula unit, formation energy -2.845 eV/atom

### LiZnH3Cl3
Space group P1 (No. 1), 32 atoms in the conventional cell
Cell: a = 6.163 Å, b = 6.806 Å, c = 14.526 Å, α = 92.12 °, β = 91.93 °, γ = 96.17 °
Li ×1 at 0.9758 0.2004 0.5319; neighbours 4 Cl at 2.36–2.69 Å
Li ×1 at 0.0932 0.7790 0.4174; neighbours 3 Cl at 2.29–2.34 Å
Li ×1 at 0.5652 0.8266 0.0396; neighbours 4 Cl at 2.36–2.59 Å
Li ×1 at 0.4339 0.2174 0.9101; neighbours 3 Cl at 2.35–2.38 Å
Zn ×1 at 0.4562 0.3191 0.1642; neighbours 4 Cl at 2.22–2.33 Å
Zn ×1 at 0.5858 0.7759 0.8231; neighbours 4 Cl at 2.25–2.33 Å
Zn ×1 at 0.0682 0.7154 0.6733; neighbours 4 Cl at 2.22–2.32 Å
Zn ×1 at 0.9650 0.2397 0.3100; neighbours 4 Cl at 2.25–2.30 Å
H ×1 at 0.4410 0.4735 0.5046
H ×1 at 0.6803 0.2087 0.5937
H ×1 at 0.5920 0.2505 0.7591
H ×1 at 0.4801 0.2523 0.7380
H ×1 at 0.0160 0.7096 0.2513
H ×1 at 0.4040 0.7371 0.3895
H ×1 at 0.9036 0.8639 0.0837
H ×1 at 0.1033 0.2845 0.8844
H ×1 at 0.1688 0.3777 0.8715
H ×1 at 0.8590 0.7753 0.1088
H ×1 at 0.3576 0.7258 0.3411
H ×1 at 0.6472 0.1240 0.5602
Cl ×1 at 0.3167 0.0946 0.0528; neighbours 1 Zn at 2.27 Å, 2 Li at 2.37–2.51 Å
Cl ×1 at 0.7427 0.0363 0.9115; neighbours 1 Zn at 2.26 Å, 2 Li at 2.38–2.59 Å
Cl ×1 at 0.1964 0.9221 0.5635; neighbours 1 Zn at 2.27 Å, 2 Li at 2.34–2.49 Å
Cl ×1 at 0.6098 0.5416 0.9280; neighbours 1 Zn at 2.26 Å, 2 Li at 2.35–2.53 Å
Cl ×1 at 0.8195 0.9733 0.3841; neighbours 1 Zn at 2.26 Å, 2 Li at 2.30–2.69 Å
Cl ×1 at 0.3974 0.6336 0.1547; neighbours 1 Zn at 2.22 Å, 1 Li at 2.36 Å
Cl ×1 at 0.9222 0.4647 0.4263; neighbours 1 Zn at 2.28 Å, 2 Li at 2.29–2.45 Å
Cl ×1 at 0.1180 0.3976 0.6619; neighbours 1 Zn at 2.22 Å, 1 Li at 2.36 Å
Cl ×1 at 0.3311 0.2036 0.3029; neighbours 2 Zn at 2.30 Å
Cl ×1 at 0.6956 0.7390 0.6780; neighbours 2 Zn at 2.25–2.32 Å
Cl ×1 at 0.2237 0.8462 0.8131; neighbours 2 Zn at 2.32 Å
Cl ×1 at 0.8306 0.2910 0.1678; neighbours 2 Zn at 2.25–2.33 Å
Volume 151.2 Å³ per formula unit, formation energy -0.889 eV/atom

### Cu3NiP2O9
Space group P2_1/c (No. 14), 60 atoms in the conventional cell
Cell: a = 8.177 Å, b = 9.802 Å, c = 9.722 Å, β = 126.31 °
Cu ×4 at 0.5793 0.3916 0.1236; neighbours 5 O at 1.91–2.24 Å
Cu ×4 at 0.2597 0.3092 0.7524; neighbours 4 O at 1.89–2.05 Å
Cu ×4 at 0.0758 0.4510 0.9004; neighbours 5 O at 1.89–2.34 Å
Ni ×4 at 0.7315 0.3554 0.4983; neighbours 6 O at 2.00–2.21 Å
P ×4 at 0.6110 0.0986 0.2535; neighbours 4 O at 1.51–1.55 Å
P ×4 at 0.0324 0.1572 0.8648; neighbours 4 O at 1.52–1.56 Å
O ×4 at 0.5159 0.4704 0.3036; neighbours 1 P at 1.51 Å, 1 Ni at 2.00 Å, 1 Cu at 2.24 Å
O ×4 at 0.8339 0.3637 0.3461; neighbours 1 P at 1.54 Å, 1 Cu at 1.94 Å, 1 Ni at 2.09 Å
O ×4 at 0.8924 0.5182 0.6480; neighbours 1 P at 1.53 Å, 1 Ni at 2.03 Å, 1 Cu at 2.08 Å
O ×4 at 0.5860 0.3219 0.6060; neighbours 1 P at 1.53 Å, 1 Ni at 2.02 Å, 1 Cu at 2.10 Å
O ×4 at 0.5508 0.1929 0.3453; neighbours 1 P at 1.55 Å, 1 Cu at 1.98 Å, 1 Ni at 2.08 Å
O ×4 at 0.9972 0.2478 0.7169; neighbours 1 P at 1.56 Å, 1 Cu at 2.05 Å, 1 Ni at 2.21 Å
O ×4 at 0.3198 0.4389 0.9199; neighbours 4 Cu at 1.89–2.01 Å
O ×4 at 0.8350 0.4394 0.8908; neighbours 1 P at 1.54 Å, 2 Cu at 1.92–2.01 Å
O ×4 at 0.1795 0.2355 0.0296; neighbours 1 P at 1.52 Å, 2 Cu at 1.91–2.34 Å
Volume 157.0 Å³ per formula unit, formation energy -1.745 eV/atom

### Mg14FeSi
Space group Pm (No. 6), 16 atoms in the conventional cell
Cell: a = 6.199 Å, b = 9.948 Å, c = 6.230 Å, β = 118.49 °
Mg ×1 at 0.8365 0.0000 0.1627; neighbours 12 Mg at 3.05–3.31 Å
Mg ×1 at 0.3345 0.0000 0.6619; neighbours 12 Mg at 3.06–3.31 Å
Mg ×1 at 0.8635 0.5000 0.6361; neighbours 1 Si at 2.96 Å, 8 Mg at 2.99–3.19 Å, 2 Fe at 3.06–3.25 Å
Mg ×1 at 0.8332 0.0000 0.6640; neighbours 12 Mg at 3.09–3.19 Å
Mg ×1 at 0.3362 0.5000 0.1637; neighbours 1 Si at 2.83 Å, 2 Fe at 2.89–3.33 Å, 8 Mg at 2.92–3.19 Å
Mg ×1 at 0.3318 0.0000 0.1693; neighbours 12 Mg at 3.05–3.41 Å
Mg ×2 at 0.6705 0.2658 0.8342; neighbours 1 Fe at 2.78 Å, 1 Si at 2.83 Å, 10 Mg at 3.08–3.22 Å
Mg ×2 at 0.1515 0.2833 0.3476; neighbours 10 Mg at 2.92–3.41 Å, 1 Fe at 3.00 Å, 1 Si at 3.02 Å
Mg ×2 at 0.6617 0.2548 0.3260; neighbours 11 Mg at 2.99–3.26 Å, 1 Fe at 3.03 Å
Mg ×2 at 0.1716 0.2516 0.8432; neighbours 11 Mg at 3.01–3.26 Å, 1 Si at 3.02 Å
Fe ×1 at 0.7744 0.5000 0.1090; neighbours 1 Si at 2.46 Å, 10 Mg at 2.78–3.33 Å
Si ×1 at 0.3793 0.5000 0.7312; neighbours 1 Fe at 2.46 Å, 8 Mg at 2.83–3.02 Å
Volume 337.6 Å³ per formula unit, formation energy 0.085 eV/atom

### KSe2O6
Space group P-1 (No. 2), 36 atoms in the conventional cell
Cell: a = 6.332 Å, b = 6.703 Å, c = 14.257 Å, α = 90.74 °, β = 95.41 °, γ = 111.03 °
K ×2 at 0.1642 0.7799 0.0124; neighbours 7 O at 2.67–2.77 Å
K ×2 at 0.3305 0.2145 0.5073; neighbours 8 O at 2.63–3.49 Å
Se ×2 at 0.1659 0.6844 0.6321; neighbours 4 O at 1.60–1.84 Å
Se ×2 at 0.4095 0.3382 0.1351; neighbours 4 O at 1.60–1.85 Å
Se ×2 at 0.1735 0.7647 0.3068; neighbours 4 O at 1.59–1.72 Å
Se ×2 at 0.2616 0.1825 0.8108; neighbours 3 O at 1.59–1.93 Å
O ×2 at 0.3724 0.9335 0.3761; neighbours 1 Se at 1.60 Å, 2 K at 2.73–2.84 Å
O ×2 at 0.0919 0.0570 0.8842; neighbours 1 Se at 1.59 Å, 2 K at 2.75–2.77 Å
O ×2 at 0.0694 0.1778 0.6971; neighbours 2 Se at 1.71–1.93 Å, 1 K at 3.27 Å
O ×2 at 0.2253 0.7194 0.2035; neighbours 1 Se at 1.59 Å, 1 K at 2.77 Å
O ×2 at 0.0878 0.8231 0.5546; neighbours 1 Se at 1.61 Å, 2 K at 2.63–2.65 Å
O ×2 at 0.4776 0.1564 0.0849; neighbours 1 Se at 1.61 Å, 2 K at 2.68–2.71 Å
O ×2 at 0.3280 0.5695 0.5955; neighbours 1 Se at 1.61 Å, 2 K at 2.68–2.71 Å
O ×2 at 0.2727 0.4426 0.0624; neighbours 1 Se at 1.61 Å, 2 K at 2.67–2.73 Å
O ×2 at 0.1103 0.5388 0.3714; neighbours 2 Se at 1.72–1.84 Å, 1 K at 3.49 Å
O ×2 at 0.3056 0.4481 0.8455; neighbours 2 Se at 1.76–1.85 Å
O ×2 at 0.2176 0.7817 0.7382; neighbours 1 Se at 1.60 Å
O ×2 at 0.3225 0.2925 0.2369; neighbours 1 Se at 1.60 Å
Volume 140.4 Å³ per formula unit, formation energy -1.015 eV/atom

### NaMgPrNbO6
Space group R3 (No. 146), 30 atoms in the conventional cell
Cell: a = 5.471 Å, c = 13.924 Å
Na ×3 at 0.3333 0.6667 0.3920; neighbours 6 O at 2.34–2.49 Å
Pr ×3 at 0.6667 0.3333 0.5549; neighbours 9 O at 2.15–3.36 Å
Mg ×3 at 0.3333 0.6667 0.6632; neighbours 6 O at 2.06–2.14 Å
Nb ×3 at 0.0000 0.0000 0.4958; neighbours 6 O at 1.90–2.08 Å
O ×9 at 0.9136 0.2537 0.4306; neighbours 1 Nb at 1.90 Å, 1 Mg at 2.14 Å, 1 Na at 2.34 Å, 2 Pr at 2.37–3.36 Å
O ×9 at 0.0398 0.7255 0.5899; neighbours 1 Mg at 2.06 Å, 1 Nb at 2.08 Å, 1 Pr at 2.15 Å, 1 Na at 2.49 Å
Volume 120.3 Å³ per formula unit, formation energy -2.887 eV/atom

### Cu3ErFe4O12
Space group R-3 (No. 148), 60 atoms in the conventional cell
Cell: a = 10.312 Å, c = 6.265 Å
Er ×3 at 0.0000 0.0000 0.0000; neighbours 12 O at 2.52 Å
Fe ×3 at 0.0000 0.0000 0.5000; neighbours 6 O at 1.87 Å
Fe ×9 at 0.1667 0.8333 0.8333; neighbours 6 O at 1.93–2.01 Å
Cu ×9 at 0.5000 0.5000 0.0000; neighbours 4 O at 1.92 Å
O ×18 at 0.5271 0.3446 0.6559; neighbours 2 Fe at 1.87–2.01 Å, 1 Cu at 1.92 Å, 1 Er at 2.52 Å
O ×18 at 0.4087 0.1176 0.4178; neighbours 1 Cu at 1.92 Å, 2 Fe at 1.93 Å, 1 Er at 2.53 Å
Volume 192.3 Å³ per formula unit, formation energy -1.583 eV/atom